## Relaxed crystal structures (computed, machine-learned potential, ±1.2 kcal/mol per atom)

### MoRu3
Space group P6_3/mmc (No. 194), 8 atoms in the conventional cell
Cell: a = 5.450 Å, c = 4.322 Å
Mo ×2 at 0.6667 0.3333 0.2500; neighbours 12 Ru at 2.67–2.72 Å, 6 Mo at 3.82 Å
Ru ×6 at 0.8335 0.1665 0.7500; neighbours 8 Ru at 2.67–2.73 Å, 4 Mo at 2.67–2.72 Å
Volume 55.6 Å³ per formula unit, formation energy -4 kcal/mol
Same arrangement of atoms: NpPt3, WOs3, Tb3Ce, PmLu3

### GdWClO4
Space group C2/m (No. 12), 28 atoms in the conventional cell
Cell: a = 10.289 Å, b = 7.309 Å, c = 6.875 Å, β = 107.07 °
Gd ×4 at 0.2212 0.0000 0.6115; neighbours 6 O at 2.32–2.60 Å, 2 Cl at 2.73–2.76 Å
W ×4 at 0.3632 0.0000 0.2319; neighbours 4 O at 1.75–1.79 Å
Cl ×4 at 0.9902 0.0000 0.7381; neighbours 2 Gd at 2.73–2.76 Å
O ×4 at 0.5423 0.0000 0.3007; neighbours 1 W at 1.76 Å, 1 Gd at 2.33 Å
O ×8 at 0.3010 0.8117 0.3464; neighbours 1 W at 1.79 Å, 2 Gd at 2.32–2.60 Å
O ×4 at 0.7043 0.0000 0.0338; neighbours 1 W at 1.75 Å, 1 Gd at 2.33 Å
Volume 123.6 Å³ per formula unit, formation energy -446 kcal/mol

---

## Relaxed crystal structures (±5 kJ/mol per atom)

### Lu3Fe5O12
Space group Ia-3d (No. 230), 160 atoms in the conventional cell
Cell: a = 12.227 Å
Lu ×24 at 0.1250 0.0000 0.2500
Fe ×16 at 0.5000 0.0000 0.0000
Fe ×24 at 0.3750 0.5000 0.7500
O ×96 at 0.1513 0.0259 0.4410
Volume 228.5 Å³ per formula unit, formation energy −4957 kJ/mol
Same arrangement of atoms: Dy3Ga5O12, Gd3Ga5O12, Tm3Al5O12, Y3Al5O12

---

### Pb2BiP
Space group P2_1/c (No. 14), 16 atoms in the conventional cell
Cell: a = 7.979 Å, b = 11.082 Å, c = 5.137 Å, β = 92.33 °
Bi ×4 at 0.7525 0.6478 0.7740
P ×4 at 0.1977 0.9676 0.2913
Pb ×4 at 0.0672 0.8693 0.7787
Pb ×4 at 0.5083 0.6046 0.2571
Volume 113.5 Å³ per formula unit, formation energy 86 kJ/mol

---

### Ba8Ni6N7
Space group C2/c (No. 15), 84 atoms in the conventional cell
Cell: a = 9.464 Å, b = 16.524 Å, c = 12.093 Å, β = 107.13 °
Ba ×4 at 0.5000 0.4175 0.2500
Ba ×4 at 0.0000 0.2481 0.2500
Ba ×8 at 0.2077 0.0902 0.0998
Ba ×8 at 0.0653 0.2974 0.6028
Ba ×8 at 0.4143 0.0322 0.8564
Ni ×8 at 0.8595 0.0791 0.1140
Ni ×8 at 0.2465 0.1183 0.5992
Ni ×8 at 0.7518 0.2084 0.6335
N ×4 at 0.2500 0.2500 0.0000
N ×4 at 0.5000 0.0933 0.2500
N ×4 at 0.0000 0.0854 0.2500
N ×8 at 0.8088 0.4439 0.9999
N ×8 at 0.7379 0.3312 0.2277
Volume 451.8 Å³ per formula unit, formation energy −1059 kJ/mol

---

### VPt8
Space group I4/mmm (No. 139), 18 atoms in the conventional cell
Cell: a = 8.261 Å, c = 3.868 Å
V ×2 at 0.0000 0.0000 0.0000
Pt ×8 at 0.3385 0.3385 0.0000
Pt ×8 at 0.0000 0.3288 0.0000
Volume 132.0 Å³ per formula unit, formation energy −243 kJ/mol

---

### In2H3P3O10
Space group P2_1 (No. 4), 36 atoms in the conventional cell
Cell: a = 6.535 Å, b = 10.226 Å, c = 7.218 Å, β = 107.25 °
In ×2 at 0.0687 0.5137 0.5355
In ×2 at 0.3292 0.6817 0.2474
P ×2 at 0.2045 0.7928 0.8068
P ×2 at 0.4125 0.9792 0.4007
P ×2 at 0.8008 0.7304 0.1828
H ×2 at 0.8075 0.7404 0.9927
H ×2 at 0.4300 0.9987 0.2159
H ×2 at 0.3978 0.8492 0.8052
O ×2 at 0.1929 0.8030 0.0150
O ×2 at 0.6089 0.6450 0.1775
O ×2 at 0.2148 0.6494 0.7518
O ×2 at 0.7881 0.8671 0.2576
O ×2 at 0.3987 0.8346 0.4406
O ×2 at 0.0109 0.6581 0.2934
O ×2 at 0.2245 0.0572 0.4206
O ×2 at 0.0223 0.8680 0.6713
O ×2 at 0.1297 0.5266 0.0103
O ×2 at 0.3745 0.5330 0.4592
Volume 230.4 Å³ per formula unit, formation energy −2801 kJ/mol

---

### HoRe2Fe10
Space group Immm (No. 71), 26 atoms in the conventional cell
Cell: a = 4.720 Å, b = 8.418 Å, c = 8.626 Å
Ho ×2 at 0.0000 0.0000 0.0000
Fe ×8 at 0.2500 0.2500 0.2500
Fe ×4 at 0.5000 0.7872 0.0000
Fe ×4 at 0.0000 0.5000 0.7304
Fe ×4 at 0.0000 0.3575 0.0000
Re ×4 at 0.5000 0.5000 0.1405
Volume 171.4 Å³ per formula unit, formation energy 20 kJ/mol

---

### NaCaInWO6
Space group F-43m (No. 216), 40 atoms in the conventional cell
Cell: a = 7.971 Å
Na ×4 at 0.5000 0.5000 0.5000
Ca ×4 at 0.5000 0.5000 0.0000
In ×4 at 0.7500 0.7500 0.2500
W ×4 at 0.7500 0.2500 0.2500
O ×24 at 0.9879 0.2500 0.2500
Volume 126.6 Å³ per formula unit, formation energy −2261 kJ/mol
Same arrangement of atoms: SrNiPrDyO6, NaSrNdFeO6, BaSmEuVO6, NaLaHfZrO6

---

### MgMoW3Se6S2
Space group P1 (No. 1), 13 atoms in the conventional cell
Cell: a = 3.244 Å, b = 3.244 Å, c = 37.591 Å, α = 89.03 °, β = 88.20 °, γ = 60.00 °
Mg ×1 at 0.0131 0.5415 0.5573
Mo ×1 at 0.1131 0.5461 0.2766
W ×1 at 0.5053 0.8824 0.1036
W ×1 at 0.3900 0.8735 0.4437
W ×1 at 0.6313 0.2068 0.6796
Se ×1 at 0.4306 0.8787 0.3212
Se ×1 at 0.9487 0.5394 0.7244
Se ×1 at 0.1879 0.5499 0.0589
Se ×1 at 0.1560 0.5483 0.1485
Se ×1 at 0.4623 0.8802 0.2320
Se ×1 at 0.9807 0.5408 0.6346
S ×1 at 0.0712 0.5408 0.4028
S ×1 at 0.0420 0.5394 0.4847
Volume 342.5 Å³ per formula unit, formation energy −795 kJ/mol